Relaxed crystal structures (computed, machine-learned potential, ±0.03 eV/atom)

### SbN4S4Cl5
Space group P2_1/c (No. 14), 56 atoms in the conventional cell
Cell: a = 6.835 Å, b = 12.357 Å, c = 15.097 Å, β = 106.39 °
Sb ×4 at 0.8380 0.7871 0.4023; neighbours 1 N at 2.13 Å, 5 Cl at 2.34–2.37 Å
S ×4 at 0.4838 0.0025 0.6385; neighbours 2 N at 1.59–1.66 Å
S ×4 at 0.1403 0.5255 0.1981; neighbours 2 N at 1.59–1.66 Å
S ×4 at 0.7186 0.0900 0.8181; neighbours 2 N at 1.55–1.58 Å
S ×4 at 0.3495 0.4406 0.3825; neighbours 2 N at 1.55–1.58 Å
N ×4 at 0.1950 0.9939 0.8066; neighbours 2 S at 1.55–1.59 Å
N ×4 at 0.2748 0.0589 0.6530; neighbours 2 S at 1.66 Å, 1 Sb at 2.13 Å
N ×4 at 0.3256 0.9671 0.2769; neighbours 2 S at 1.55–1.59 Å
N ×4 at 0.4618 0.8844 0.1390; neighbours 2 S at 1.58 Å
Cl ×4 at 0.0362 0.3818 0.5367; neighbours 1 Sb at 2.34 Å
Cl ×4 at 0.8409 0.3687 0.0327; neighbours 1 Sb at 2.36 Å
Cl ×4 at 0.9280 0.7471 0.7645; neighbours 1 Sb at 2.37 Å
Cl ×4 at 0.5095 0.7132 0.3345; neighbours 1 Sb at 2.37 Å
Cl ×4 at 0.2635 0.1707 0.4645; neighbours 1 Sb at 2.36 Å
Volume 305.8 Å³ per formula unit, formation energy 0.007 eV/atom

---

### SbN2S3Cl7
Space group P2_1/c (No. 14), 104 atoms in the conventional cell
Cell: a = 14.804 Å, b = 12.108 Å, c = 14.022 Å, β = 91.50 °
Sb ×4 at 0.5577 0.1795 0.6772; neighbours 6 Cl at 2.35–2.40 Å
Sb ×4 at 0.9151 0.6345 0.2951; neighbours 6 Cl at 2.35–2.40 Å
S ×4 at 0.6576 0.9566 0.1204; neighbours 1 N at 1.58 Å, 1 Cl at 2.07 Å, 1 S at 2.18 Å
S ×4 at 0.6674 0.7782 0.1398; neighbours 1 N at 1.59 Å, 1 S at 2.18 Å
S ×4 at 0.3006 0.7068 0.0817; neighbours 2 N at 1.56–1.61 Å
S ×4 at 0.1278 0.7877 0.0915; neighbours 1 N at 1.60 Å, 1 S at 2.18 Å
S ×4 at 0.3121 0.3447 0.5456; neighbours 2 N at 1.56–1.61 Å
S ×4 at 0.1371 0.8902 0.6115; neighbours 1 N at 1.58 Å, 1 Cl at 2.06 Å, 1 S at 2.18 Å
N ×4 at 0.3073 0.2469 0.9678; neighbours 2 S at 1.56–1.59 Å
N ×4 at 0.6540 0.9545 0.0080; neighbours 2 S at 1.58–1.61 Å
N ×4 at 0.2320 0.6968 0.5673; neighbours 2 S at 1.56–1.60 Å
N ×4 at 0.2436 0.6043 0.1211; neighbours 2 S at 1.58–1.61 Å
Cl ×4 at 0.5989 0.8727 0.3316; neighbours 1 Sb at 2.40 Å
Cl ×4 at 0.1556 0.1993 0.6567; neighbours 1 Sb at 2.37 Å
Cl ×4 at 0.1061 0.9437 0.4754; neighbours 1 S at 2.06 Å
Cl ×4 at 0.2267 0.4403 0.7515; neighbours 1 Sb at 2.36 Å
Cl ×4 at 0.4678 0.7934 0.9596; neighbours 1 Sb at 2.38 Å
Cl ×4 at 0.4252 0.5758 0.6811; neighbours 1 Sb at 2.36 Å
Cl ×4 at 0.0588 0.7069 0.3374; neighbours 1 Sb at 2.36 Å
Cl ×4 at 0.7893 0.5033 0.6603; neighbours 1 S at 2.07 Å
Cl ×4 at 0.4765 0.8356 0.7292; neighbours 1 Sb at 2.36 Å
Cl ×4 at 0.7124 0.2705 0.1818; neighbours 1 Sb at 2.37 Å
Cl ×4 at 0.9847 0.4686 0.2494; neighbours 1 Sb at 2.35 Å
Cl ×4 at 0.8988 0.5643 0.4517; neighbours 1 Sb at 2.37 Å
Cl ×4 at 0.9296 0.7074 0.1375; neighbours 1 Sb at 2.40 Å
Cl ×4 at 0.4070 0.5282 0.9200; neighbours 1 Sb at 2.35 Å
Volume 314.1 Å³ per formula unit, formation energy -0.289 eV/atom